Mixtures of solids and their lowest-energy products at 0 K (computed, from a machine-learned potential)

CrF3 + BF3: no products of lower energy found
CrCl3 + 3 Tl ⟶ Cr + 3 TlCl   -54 ± 13 kJ/mol
LuI3 + ZnI2: no products of lower energy found
Np2S5 + RuS2: no products of lower energy found
Fe2O3 + Pb: no products of lower energy found
Ac2S3 + Pb: no products of lower energy found
3 GeSe + 2 Sm ⟶ 3 Ge + Sm2Se3   -909 ± 30 kJ/mol
2 FeS + Zr ⟶ 2 Fe + ZrS2   -325 ± 16 kJ/mol

Isostructural Z2CrF6, Z = K, Rb and Cs, I4/mmm (No. 139) (±0.7 kcal/mol per atom)

K2CrF6: a 5.587 Å; c 8.473 Å; volume per formula unit 132.2 Å³; Z–F distance 2.81 Å; energy of formation -598 kcal/mol. Rb2CrF6: a 5.826 Å; c 8.757 Å; volume per formula unit 148.6 Å³; Z–F distance 2.93 Å; energy of formation -600 kcal/mol. Cs2CrF6: a 6.151 Å; c 9.155 Å; volume per formula unit 173.2 Å³; Z–F distance 3.11 Å; energy of formation -605 kcal/mol.

CrF4 polymorphs (±7 meV/atom)

A) P1, 69.9 Å³ per formula unit, energy above the lowest 68 meV/atom; a = 4.803 Å, b = 5.315 Å, c = 6.083 Å, α = 78.7 °, β = 67.1 °, γ = 89.4 °
   Cr: 6 F at 1.71–2.03 Å
   F: 1 to 2 Cr at 1.71–2.03 Å

B) C2/c, 60.5 Å³ per formula unit, energy above the lowest 0 meV/atom; a = 14.415 Å, b = 9.621 Å, c = 7.147 Å, β = 102.5 °
   Cr: 6 F at 1.69–1.93 Å
   F: 1 to 2 Cr at 1.69–1.93 Å

C) P4_2/mnm, 61.1 Å³ per formula unit, energy above the lowest 9 meV/atom; a = 8.056 Å, c = 3.767 Å
   Cr: 6 F at 1.69–1.93 Å
   F: 1 to 2 Cr at 1.69–1.93 Å

D) C2, 57.2 Å³ per formula unit, energy above the lowest 8 meV/atom; a = 8.990 Å, b = 4.900 Å, c = 5.418 Å, β = 106.5 °
   Cr: 6 F at 1.69–1.93 Å
   F: 1 to 2 Cr at 1.69–1.93 Å

CrPO4F polymorphs (±5 kJ/mol)

A) P-1, 79.0 Å³ per formula unit, energy above the lowest 0.0 kJ/mol; a = 5.015 Å, b = 5.051 Å, c = 7.103 Å, α = 107.0 °, β = 109.2 °, γ = 96.7 °
   Cr: 4 O at 1.84–1.87 Å, 2 F at 1.90 Å
   P: 4 O at 1.52–1.54 Å
   O: 1 P at 1.52–1.54 Å, 1 Cr at 1.84–1.87 Å
   F: 2 Cr at 1.90 Å

B) Pna2_1, 95.7 Å³ per formula unit, energy above the lowest 8.8 kJ/mol; a = 12.308 Å, b = 6.032 Å, c = 10.312 Å
   Cr: 4 O at 1.77–1.89 Å, 2 F at 1.88–1.97 Å
   P: 4 O at 1.51–1.57 Å
   O: 1 P at 1.51–1.57 Å, 1 Cr at 1.77–1.89 Å
   F: 2 Cr at 1.88–1.97 Å

Li4CrF6 polymorphs (±7 kJ/mol)

a) C2/c, 107.3 Å³ per formula unit, energy above the lowest 12.9 kJ/mol
   Li: 4 to 6 F at 1.80–2.31 Å
   Cr: 6 F at 1.99–2.32 Å
   F: 2 to 4 Li at 1.80–2.31 Å, 1 Cr at 1.99–2.32 Å
b) P2_1/c, 104.6 Å³ per formula unit, energy above the lowest 0.0 kJ/mol
   Li: 5 F at 1.87–2.12 Å
   Cr: 6 F at 2.00–2.37 Å
   F: 3 to 4 Li at 1.87–2.12 Å, 1 Cr at 2.00–2.37 Å

CrFe3O6 polymorphs (±6 kJ/mol)

a) P1, 118.1 Å³ per formula unit, relative energy 70.0 kJ/mol; a = 9.421 Å, b = 10.055 Å, c = 10.099 Å, α = 97.2 °, β = 94.9 °, γ = 92.2 °
   Cr: 4 to 6 O at 1.71–2.15 Å, 0 to 1 Cr at 2.50 Å
   Fe: 4 to 6 O at 1.80–2.58 Å, 0 to 1 Fe at 2.66 Å
   O: 0 to 4 Cr at 1.71–2.15 Å, 0 to 4 Fe at 1.80–2.58 Å

b) P1, 114.9 Å³ per formula unit, relative energy 9.3 kJ/mol; a = 9.087 Å, b = 10.108 Å, c = 10.126 Å, α = 98.4 °, β = 90.7 °, γ = 91.7 °
   Cr: 4 to 6 O at 1.64–2.08 Å, 0 to 1 Fe at 2.60 Å
   Fe: 4 to 6 O at 1.82–2.52 Å, 0 to 1 Cr at 2.60 Å
   O: 0 to 2 Cr at 1.64–2.08 Å, 0 to 4 Fe at 1.82–2.52 Å

c) P1, 123.4 Å³ per formula unit, relative energy 135.6 kJ/mol; a = 9.709 Å, b = 9.952 Å, c = 10.379 Å, α = 98.7 °, β = 94.9 °, γ = 91.6 °
   Cr: 4 to 6 O at 1.68–2.15 Å
   Fe: 3 to 6 O at 1.79–2.32 Å
   O: 0 to 2 Cr at 1.68–2.15 Å, 0 to 4 Fe at 1.79–2.32 Å, 0 to 1 O at 1.49 Å

d) P1, 111.4 Å³ per formula unit, relative energy 0.0 kJ/mol; a = 8.559 Å, b = 10.152 Å, c = 10.389 Å, α = 82.1 °, β = 85.5 °, γ = 89.0 °
   Cr: 4 to 6 O at 1.69–2.22 Å
   Fe: 4 to 6 O at 1.78–2.59 Å
   O: 0 to 4 Fe at 1.78–2.59 Å, 0 to 2 Cr at 1.69–2.22 Å

Cr2FeS4 polymorphs (±7 meV/atom)

a) C2/m, 116.2 Å³ per formula unit, relative energy 21 meV/atom; a = 12.784 Å, b = 3.435 Å, c = 5.953 Å, β = 117.3 °
   Cr (0.740, 0.000, 0.225): 6 S at 2.35–2.45 Å
   Fe (0.000, 0.000, 0.500): 6 S at 2.43–2.50 Å
   S (0.637, 0.000, 0.476): 3 Cr at 2.41–2.45 Å, 2 Fe at 2.50 Å
   S (0.874, 0.000, 0.046): 3 Cr at 2.35–2.39 Å, 1 Fe at 2.43 Å

b) Fd-3m, 123.8 Å³ per formula unit, relative energy 0 meV/atom; a = 9.967 Å; origin choice 2
   Cr (0.250, 0.500, 0.250): 6 S at 2.40 Å
   Fe (0.625, 0.125, 0.625): 4 S at 2.32 Å
   S (0.490, 0.260, 0.490): 1 Fe at 2.32 Å, 3 Cr at 2.40 Å

Li2CrFeO4 polymorphs

A) C2, 70.3 Å³ per formula unit, relative energy 0 meV/atom
   Li: 6 O at 2.10–2.15 Å
   Cr: 6 O at 1.99 Å
   Fe: 6 O at 2.02 Å
   O: 1 to 2 Cr at 1.99 Å, 1 to 2 Fe at 2.02 Å, 3 Li at 2.10–2.15 Å

B) P-1, 70.3 Å³ per formula unit, relative energy 0 meV/atom
   Li: 6 O at 2.10–2.15 Å
   Cr: 6 O at 1.99 Å
   Fe: 6 O at 2.02 Å
   O: 1 to 2 Cr at 1.99 Å, 1 to 2 Fe at 2.02 Å, 3 Li at 2.10–2.15 Å

C) P1, 70.3 Å³ per formula unit, relative energy 0 meV/atom
   Li: 6 O at 2.10–2.15 Å
   Cr: 6 O at 1.99 Å
   Fe: 6 O at 2.02 Å
   O: 1 to 2 Cr at 1.99 Å, 1 to 2 Fe at 2.02 Å, 3 Li at 2.10–2.15 Å

D) C2/c, 70.3 Å³ per formula unit, relative energy 0 meV/atom
   Li: 6 O at 2.10–2.15 Å
   Cr: 6 O at 1.99 Å
   Fe: 6 O at 2.02 Å
   O: 1 to 2 Cr at 1.99 Å, 1 to 2 Fe at 2.02 Å, 3 Li at 2.10–2.15 Å

E) C2/m, 70.3 Å³ per formula unit, relative energy 0 meV/atom
   Li: 6 O at 2.10–2.15 Å
   Cr: 6 O at 1.99 Å
   Fe: 6 O at 2.02 Å
   O: 1 to 2 Cr at 1.99 Å, 1 to 2 Fe at 2.02 Å, 3 Li at 2.10–2.15 Å

F) Imma, 70.1 Å³ per formula unit, relative energy 1 meV/atom
   Li: 6 O at 2.11–2.13 Å
   Cr: 6 O at 1.99 Å
   Fe: 6 O at 2.02 Å
   O: 1 to 2 Cr at 1.99 Å, 1 to 2 Fe at 2.02 Å, 3 Li at 2.11–2.13 Å